## Lowest-energy products of mixtures of solids, 0 K (calculated)

WF6 + SbF5: no products of lower energy found
AcCl3 + Re: no products of lower energy found
MgF2 + 2 Li → Mg + 2 LiF   -27 ± 2 kcal/mol
VCl5 + ErCl3: no products of lower energy found
BF3 + Bi: no products of lower energy found
Li2S + Ga2S3 → 2 LiGaS2   -21 ± 4 kcal/mol
HoF3 + SnF2: no products of lower energy found
Tl2Te3 + 3 Cd → 2 Tl + 3 CdTe   -54 ± 7 kcal/mol

---

## WF5 polymorphs (±7 meV/atom)

1) I4/m, 81.2 Å³ per formula unit, energy above the lowest 8 meV/atom
   W: 6 F at 1.85–2.00 Å
   F: 1 W at 1.85 Å
   F: 2 W at 2.00 Å

2) C2/c, 83.9 Å³ per formula unit, energy above the lowest 8 meV/atom
   W: 6 F at 1.83–2.01 Å
   F: 1 W at 1.87 Å
   F: 1 W at 1.83 Å
   F: 2 W at 2.01 Å

3) C2/c, 80.9 Å³ per formula unit, energy above the lowest 0 meV/atom
   W: 6 F at 1.82–2.01 Å
   F: 2 W at 2.01 Å
   F: 1 W at 1.82 Å
   F: 1 W at 1.88 Å

4) P-1, 81.4 Å³ per formula unit, energy above the lowest 3 meV/atom
   W: 6 F at 1.82–2.00 Å
   W: 6 F at 1.82–2.00 Å
   F: 2 W at 2.00 Å
   F: 1 W at 1.82 Å
   F: 1 W at 1.82 Å
   F: 1 W at 1.88 Å
   F: 1 W at 1.87 Å

---

## MgW2O4F4 polymorphs (±1.7 kcal/mol)

A) P-4m2, 133.5 Å³ per formula unit, relative energy 0.3 kcal/mol; a = 3.770 Å, c = 9.397 Å
   Mg: 4 F at 1.93 Å, 2 O at 2.11 Å
   W: 2 F at 1.84–2.19 Å, 4 O at 1.88–1.95 Å
   O: 2 W at 1.88–1.95 Å, 0 to 1 Mg at 2.11 Å
   F: 0 to 2 Mg at 1.93 Å, 1 W at 1.84–2.19 Å

B) P1, 139.3 Å³ per formula unit, relative energy 0.0 kcal/mol; a = 3.860 Å, b = 5.502 Å, c = 7.558 Å, α = 69.2 °, β = 75.4 °, γ = 69.8 °
   Mg: 4 F at 1.93–1.97 Å, 2 O at 2.09–2.24 Å
   W: 4 O at 1.76–2.10 Å, 2 F at 1.85–2.09 Å
   O: 2 W at 1.76–2.10 Å, 0 to 1 Mg at 2.09–2.24 Å
   F: 0 to 2 Mg at 1.93–1.97 Å, 1 W at 1.85–2.09 Å

---

## Crystal structure (±0.03 eV per atom)

W2O3F9
Space group P-1 (No. 2), 28 atoms in the conventional cell
Cell: a = 5.063 Å, b = 5.398 Å, c = 14.741 Å, α = 97.96 °, β = 91.31 °, γ = 91.42 °
W ×2 at 0.2652 0.7499 0.3858
W ×2 at 0.2719 0.7585 0.1116
O ×2 at 0.3792 0.7350 0.4928
O ×2 at 0.3906 0.7580 0.0063
O ×2 at 0.7026 0.3496 0.2498
F ×2 at 0.1327 0.7489 0.2487
F ×2 at 0.5619 0.8917 0.3409
F ×2 at 0.5640 0.6038 0.1625
F ×2 at 0.4022 0.4279 0.3312
F ×2 at 0.4249 0.0618 0.1693
F ×2 at 0.9529 0.5605 0.3874
F ×2 at 0.9604 0.9208 0.0988
F ×2 at 0.0934 0.0463 0.4067
F ×2 at 0.0972 0.4503 0.0949
Volume 199.4 Å³ per formula unit, formation energy -28.43 eV per formula unit

---

## Li6Fe5WO12 polymorphs (±16 kJ/mol)

a) P1, 219.0 Å³ per formula unit, energy above the lowest 0.4 kJ/mol
   Li: 6 O at 2.02–2.32 Å
   Fe: 6 O at 2.01–2.25 Å, 0 to 1 W at 2.55 Å, 0 to 1 Fe at 2.64 Å
   W: 6 O at 1.96–2.07 Å, 2 Fe at 2.55 Å
   O: 2 to 3 Fe at 2.01–2.25 Å, 0 to 1 W at 1.96–2.07 Å, 3 Li at 2.02–2.32 Å
b) Cm, 219.1 Å³ per formula unit, energy above the lowest 0.0 kJ/mol
   Li: 6 O at 2.02–2.32 Å
   Fe: 6 O at 1.99–2.25 Å, 0 to 1 W at 2.55 Å, 0 to 1 Fe at 2.65 Å
   W: 6 O at 1.96–2.08 Å, 2 Fe at 2.55 Å
   O: 0 to 1 W at 1.96–2.08 Å, 2 to 3 Fe at 1.99–2.25 Å, 3 Li at 2.02–2.32 Å

---

## Li4FeW3O12 polymorphs (±7 meV/atom)

A) P1, 201.0 Å³ per formula unit, energy above the lowest 8 meV/atom; a = 5.041 Å, b = 5.367 Å, c = 7.453 Å, α = 85.5 °, β = 89.9 °, γ = 90.0 °
   Li: 3 to 6 O at 1.93–2.48 Å
   Fe: 6 O at 1.95–2.11 Å
   W: 6 O at 1.79–2.20 Å
   O: 1 to 2 W at 1.79–2.20 Å, 0 to 1 Fe at 1.95–2.11 Å, 1 to 2 Li at 1.93–2.48 Å

B) P1, 215.6 Å³ per formula unit, energy above the lowest 0 meV/atom; a = 4.940 Å, b = 4.989 Å, c = 8.751 Å, α = 89.7 °, β = 89.1 °, γ = 89.6 °
   Li: 4 to 6 O at 1.84–2.46 Å
   Fe: 6 O at 2.03–2.18 Å, 1 W at 2.80 Å
   W: 6 O at 1.77–2.26 Å, 0 to 1 Fe at 2.80 Å
   O: 1 to 2 W at 1.77–2.26 Å, 0 to 1 Fe at 2.03–2.18 Å, 1 to 2 Li at 1.84–2.46 Å

---

## MgFe2W2O8 polymorphs (±2 kcal/mol)

A) P1, 148.9 Å³ per formula unit, relative energy 0.0 kcal/mol
   Mg: 6 O at 1.99–2.13 Å
   Fe: 5 O at 2.00–2.24 Å
   W: 6 O at 1.79–2.14 Å, 1 W at 2.61 Å
   O: 1 to 2 W at 1.79–2.14 Å, 0 to 1 Mg at 1.99–2.13 Å, 1 to 2 Fe at 2.00–2.24 Å

B) P2, 144.1 Å³ per formula unit, relative energy 34.4 kcal/mol
   Mg: 6 O at 2.01–2.12 Å
   Fe: 6 O at 1.98–2.36 Å
   W: 6 O at 1.85–2.15 Å
   O: 1 to 2 W at 1.85–2.15 Å, 1 to 2 Fe at 1.98–2.36 Å, 0 to 1 Mg at 2.01–2.12 Å

---

## Li4Mn3Fe3W2O16 polymorphs (±4 kcal/mol)

a) P1, 292.9 Å³ per formula unit, relative energy 0.0 kcal/mol; a = 5.909 Å, b = 5.915 Å, c = 9.642 Å, α = 90.4 °, β = 90.8 °, γ = 119.6 °
   Li: 4 O at 1.81–2.08 Å
   Mn: 6 O at 1.87–2.36 Å
   Fe: 6 O at 1.92–2.25 Å
   W: 6 O at 1.85–2.05 Å
   O: 0 to 1 W at 1.85–2.05 Å, 1 Li at 1.81–2.08 Å, 0 to 2 Fe at 1.92–2.25 Å, 0 to 2 Mn at 1.87–2.36 Å
b) P1, 291.1 Å³ per formula unit, relative energy 3.9 kcal/mol; a = 5.787 Å, b = 5.916 Å, c = 9.705 Å, α = 90.9 °, β = 91.1 °, γ = 118.8 °
   Li: 4 O at 1.81–2.12 Å
   Mn: 6 O at 1.88–2.40 Å
   Fe: 6 O at 1.93–2.28 Å
   W: 6 O at 1.81–2.19 Å
   O: 0 to 1 W at 1.81–2.19 Å, 0 to 2 Fe at 1.93–2.28 Å, 1 Li at 1.81–2.12 Å, 0 to 2 Mn at 1.88–2.40 Å

---

## Li2Fe3WO8 polymorphs (±9 kJ/mol)

a) Cm, 144.9 Å³ per formula unit, energy above the lowest 0.0 kJ/mol
   Li: 4 O at 1.81–2.06 Å
   Fe: 6 O at 1.91–2.21 Å
   W: 6 O at 1.85–2.07 Å
   O: 0 to 1 W at 1.85–2.07 Å, 1 Li at 1.81–2.06 Å, 2 to 3 Fe at 1.91–2.21 Å

b) P1, 150.0 Å³ per formula unit, energy above the lowest 30.6 kJ/mol
   Li: 4 O at 1.95–2.03 Å
   Fe: 6 O at 1.90–2.22 Å
   W: 6 O at 1.86–2.05 Å
   O: 0 to 1 W at 1.86–2.05 Å, 1 Li at 1.95–2.03 Å, 2 to 3 Fe at 1.90–2.22 Å

c) R-3m, 150.0 Å³ per formula unit, energy above the lowest 42.0 kJ/mol
   Li: 4 O at 1.97–2.00 Å
   Fe: 6 O at 1.97–2.09 Å
   W: 6 O at 1.93 Å
   O: 2 to 3 Fe at 1.97–2.09 Å, 1 Li at 1.97–2.00 Å, 0 to 1 W at 1.93 Å

---

## Mg2FeWO6 polymorphs (±7 meV/atom)

A) P2_1/c, 103.1 Å³ per formula unit, relative energy 36 meV/atom; a = 5.120 Å, b = 5.258 Å, c = 9.198 Å, β = 123.6 °
   Mg: 6 O at 2.04–2.44 Å
   Fe: 6 O at 1.98–2.22 Å
   W: 6 O at 1.91–1.93 Å
   O: 1 W at 1.91–1.93 Å, 2 Mg at 2.04–2.44 Å, 1 Fe at 1.98–2.22 Å
B) P1, 105.6 Å³ per formula unit, relative energy 0 meV/atom; a = 5.134 Å, b = 5.141 Å, c = 5.464 Å, α = 117.4 °, β = 90.7 °, γ = 119.7 °
   Mg: 6 O at 1.99–2.20 Å
   Fe: 6 O at 1.98–2.30 Å
   W: 6 O at 1.86–2.01 Å
   O: 1 W at 1.86–2.01 Å, 2 Mg at 1.99–2.20 Å, 1 Fe at 1.98–2.30 Å